Ta11O2 polymorphs (computed, ±8 kJ/mol)

A) P1, 216.2 Å³ per formula unit, energy above the lowest 47.9 kJ/mol; a = 7.429 Å, b = 7.461 Å, c = 9.249 Å, α = 109.8 °, β = 107.5 °, γ = 101.9 °
   Ta: 0 to 2 O at 2.00–2.33 Å, 10 to 15 Ta at 2.63–4.24 Å
   O: 5 to 6 Ta at 2.00–2.33 Å
B) P1, 213.7 Å³ per formula unit, energy above the lowest 0.0 kJ/mol; a = 7.294 Å, b = 7.535 Å, c = 9.737 Å, α = 67.3 °, β = 89.3 °, γ = 62.2 °
   Ta: 0 to 2 O at 2.06–2.91 Å, 10 to 15 Ta at 2.70–4.12 Å
   O: 5 to 6 Ta at 2.06–2.91 Å
C) P-1, 217.8 Å³ per formula unit, energy above the lowest 10.0 kJ/mol; a = 7.157 Å, b = 7.695 Å, c = 9.125 Å, α = 106.9 °, β = 108.5 °, γ = 100.1 °
   Ta: 0 to 2 O at 1.99–2.27 Å, 9 to 13 Ta at 2.73–3.55 Å
   O: 4 to 6 Ta at 1.99–2.27 Å


Crystal structures (±0.03 eV/atom)

Ta2O5
Space group C2/m (No. 12), 14 atoms in the conventional cell
Cell: a = 10.515 Å, b = 3.254 Å, c = 5.481 Å, β = 115.14 °
Ta ×4 at 0.1963 0.0000 0.7114; neighbours 7 O at 1.89–2.08 Å
O ×4 at 0.1516 0.5000 0.8978; neighbours 3 Ta at 2.06–2.08 Å
O ×4 at 0.1983 0.0000 0.3351; neighbours 3 Ta at 2.04–2.07 Å
O ×2 at 0.5000 0.5000 0.5000; neighbours 2 Ta at 1.89 Å
Volume 84.9 Å³ per formula unit, formation energy -2.962 eV/atom

---

Ta2O5
Space group P1 (No. 1), 21 atoms in the conventional cell
Cell: a = 6.663 Å, b = 6.825 Å, c = 7.090 Å, α = 66.57 °, β = 62.04 °, γ = 62.88 °
Ta ×1 at 0.7339 0.0891 0.9965; neighbours 7 O at 1.93–2.18 Å
Ta ×1 at 0.8021 0.5418 0.8891; neighbours 7 O at 2.03–2.23 Å
Ta ×1 at 0.3177 0.0098 0.8814; neighbours 7 O at 1.80–2.16 Å
Ta ×1 at 0.7597 0.6049 0.4497; neighbours 7 O at 1.82–2.82 Å
Ta ×1 at 0.2632 0.5177 0.4631; neighbours 7 O at 1.90–2.45 Å
Ta ×1 at 0.2342 0.5272 0.0027; neighbours 7 O at 1.94–2.25 Å
O ×1 at 0.9719 0.2053 0.0122; neighbours 3 Ta at 2.03–2.13 Å
O ×1 at 0.6755 0.8786 0.8803; neighbours 3 Ta at 2.04–2.16 Å
O ×1 at 0.5561 0.4740 0.4840; neighbours 2 Ta at 1.82–1.90 Å
O ×1 at 0.8911 0.5518 0.1305; neighbours 3 Ta at 1.98–2.13 Å
O ×1 at 0.5268 0.3973 0.1174; neighbours 4 Ta at 2.13–2.45 Å
O ×1 at 0.6487 0.9129 0.2984; neighbours 2 Ta at 1.91–1.95 Å
O ×1 at 0.7939 0.3215 0.7315; neighbours 3 Ta at 1.93–2.23 Å
O ×1 at 0.2921 0.7974 0.2080; neighbours 1 O at 1.50 Å, 2 Ta at 2.05–2.16 Å
O ×1 at 0.3402 0.1830 0.6085; neighbours 2 Ta at 1.80–2.02 Å
O ×1 at 0.5074 0.7032 0.7708; neighbours 4 Ta at 2.13–2.25 Å
O ×1 at 0.3799 0.2127 0.9853; neighbours 3 Ta at 1.94–2.14 Å
O ×1 at 0.1391 0.5600 0.7598; neighbours 3 Ta at 1.96–2.03 Å
O ×1 at 0.1108 0.4472 0.3313; neighbours 3 Ta at 1.96–2.00 Å
O ×1 at 0.0520 0.8347 0.3907; neighbours 1 O at 1.50 Å, 2 Ta at 1.99–2.82 Å
O ×1 at 0.0760 0.8671 0.9297; neighbours 3 Ta at 2.02–2.07 Å
Volume 82.1 Å³ per formula unit, formation energy -2.691 eV/atom

---

Ta2O5
Space group C2/c (No. 15), 28 atoms in the conventional cell
Cell: a = 12.750 Å, b = 4.848 Å, c = 5.519 Å, β = 104.44 °
Ta ×8 at 0.8600 0.7548 0.7398; neighbours 6 O at 1.82–2.15 Å
O ×8 at 0.7051 0.5731 0.6268; neighbours 3 Ta at 1.98–2.15 Å
O ×4 at 0.0000 0.0988 0.2500; neighbours 2 Ta at 1.91 Å
O ×8 at 0.6090 0.0574 0.4695; neighbours 2 Ta at 1.82–2.00 Å
Volume 82.6 Å³ per formula unit, formation energy -3.068 eV/atom

---

Ta2O5
Space group P1 (No. 1), 105 atoms in the conventional cell
Cell: a = 11.110 Å, b = 11.994 Å, c = 12.206 Å, α = 92.50 °, β = 96.04 °, γ = 94.74 °
Ta: neighbours 4 to 7 O at 1.72–2.76 Å
O: neighbours 1 to 3 Ta at 1.72–2.76 Å
Volume 107.3 Å³ per formula unit, formation energy -2.860 eV/atom

---

TaO2
Space group Cm (No. 8), 96 atoms in the conventional cell
Cell: a = 16.565 Å, b = 6.102 Å, c = 13.758 Å, β = 124.41 °
Ta ×2 at 0.4670 0.0000 0.3304; neighbours 6 O at 1.96–2.16 Å
Ta ×4 at 0.8353 0.7562 0.3915; neighbours 6 O at 1.91–2.63 Å
Ta ×2 at 0.6940 0.0000 0.1053; neighbours 6 O at 1.84–2.16 Å
Ta ×2 at 0.4690 0.5000 0.3465; neighbours 6 O at 2.04–2.23 Å
Ta ×2 at 0.8383 0.5000 0.9004; neighbours 5 O at 1.89–2.20 Å
Ta ×4 at 0.5229 0.7330 0.1665; neighbours 6 O at 2.02–2.13 Å, 1 Ta at 2.84 Å
Ta ×4 at 0.6874 0.2495 0.6049; neighbours 6 O at 1.88–2.13 Å
Ta ×2 at 0.8411 0.0000 0.9000; neighbours 5 O at 1.95–2.20 Å
Ta ×4 at 0.9672 0.7543 0.8501; neighbours 6 O at 2.06–2.41 Å
Ta ×2 at 0.6675 0.5000 0.1118; neighbours 6 O at 1.92–2.17 Å
Ta ×2 at 0.0325 0.5000 0.6984; neighbours 6 O at 1.89–2.06 Å
Ta ×2 at 0.0037 0.0000 0.6514; neighbours 6 O at 1.96–2.09 Å
O ×2 at 0.7846 0.0000 0.4292; neighbours 2 Ta at 1.92 Å
O ×4 at 0.6581 0.2266 0.1958; neighbours 4 Ta at 2.05–2.63 Å
O ×4 at 0.4296 0.7442 0.2265; neighbours 3 Ta at 1.96–2.13 Å
O ×4 at 0.0749 0.2357 0.7850; neighbours 3 Ta at 1.89–2.41 Å
O ×4 at 0.5655 0.7576 0.4541; neighbours 3 Ta at 1.91–2.15 Å
O ×2 at 0.4469 0.0000 0.0705; neighbours 3 Ta at 1.99–2.03 Å
O ×4 at 0.7806 0.7468 0.9210; neighbours 2 Ta at 1.89–1.95 Å
O ×2 at 0.5677 0.0000 0.2828; neighbours 3 Ta at 2.10 Å
O ×4 at 0.8156 0.7489 0.7711; neighbours 4 Ta at 2.06–2.20 Å
O ×2 at 0.4206 0.5000 0.0753; neighbours 3 Ta at 1.99–2.02 Å
O ×2 at 0.7325 0.5000 0.5696; neighbours 2 Ta at 1.88 Å
O ×2 at 0.9310 0.5000 0.7308; neighbours 3 Ta at 1.97–2.09 Å
O ×2 at 0.6431 0.0000 0.6719; neighbours 3 Ta at 2.06–2.11 Å
O ×2 at 0.5726 0.5000 0.2919; neighbours 3 Ta at 2.02–2.23 Å
O ×2 at 0.7962 0.5000 0.4349; neighbours 2 Ta at 1.91 Å
O ×2 at 0.9263 0.0000 0.7187; neighbours 3 Ta at 1.96–2.14 Å
O ×2 at 0.7325 0.0000 0.5694; neighbours 2 Ta at 1.88 Å
O ×2 at 0.0675 0.0000 0.9453; neighbours 3 Ta at 1.92–2.06 Å
O ×2 at 0.8212 0.0000 0.2718; neighbours 4 Ta at 2.05–2.13 Å
O ×4 at 0.7265 0.2626 0.0707; neighbours 2 Ta at 1.84–2.00 Å
O ×4 at 0.9529 0.2812 0.5657; neighbours 3 Ta at 1.98–2.08 Å
O ×2 at 0.6309 0.5000 0.6587; neighbours 3 Ta at 2.05–2.13 Å
O ×2 at 0.0644 0.5000 0.9586; neighbours 3 Ta at 1.95–2.12 Å
O ×2 at 0.8151 0.5000 0.2702; neighbours 4 Ta at 2.16 Å
Volume 35.9 Å³ per formula unit, formation energy -2.631 eV/atom

---

Ta4O
Space group P4/mmm (No. 123), 5 atoms in the conventional cell
Cell: a = 3.236 Å, c = 7.320 Å
Ta ×1 at 0.0000 0.0000 0.5000; neighbours 4 O at 2.29 Å, 14 Ta at 3.08–3.66 Å
Ta ×2 at 0.5000 0.5000 0.7824; neighbours 1 O at 2.07 Å, 8 Ta at 2.79–3.08 Å
Ta ×1 at 0.0000 0.0000 0.0000; neighbours 14 Ta at 2.79–3.66 Å
O ×1 at 0.5000 0.5000 0.5000; neighbours 6 Ta at 2.07–2.29 Å
Volume 76.6 Å³ per formula unit, formation energy -0.673 eV/atom


Bond lengths by coordination number

Ta(V)–O: neighbours 5; average length, median 1.91 Å; average length, middle 80% 1.88–1.95 Å; crystals 8; example Li6Sr3Ta2O11. Ta(V)–O: neighbours 6; average length, median 1.98 Å; average length, middle 80% 1.95–2.01 Å; crystals 488; example Na21Zn4Ta8Si15P3O72. Ta(V)–O: neighbours 7; average length, median 2.06 Å; average length, middle 80% 1.99–2.14 Å; crystals 8; example LiTa3O8.


| bond | neighbours | average length, median (Å) | average length, middle 80% (Å) | crystals | example |
| --- | --- | --- | --- | --- | --- |
| Ta(IV)–O | 6 | 2.03 | 2.01–2.06 | 12 | La3Ga5TaO14 |


Solid-state reactions, energies at 0 K

Ta2O5 + 3 Er2O3 -> 2 Er3TaO7
Formation energies (kJ/mol): Ta2O5 -2072.4; Er2O3 -1899.4; Er3TaO7 -3983.4.
ΔE = 2×(-3983.4) − 1×(-2072.4) − 3×(-1899.4) ≈ -196 ± 40 kJ/mol

3 CsBr + 2 ScBr3 -> Cs3Sc2Br9
Formation energies (kJ/mol): CsBr -400; ScBr3 -711; Cs3Sc2Br9 -2833.
ΔE = 1×(-2833) − 3×(-400) − 2×(-711) = -211 ± 10 kJ/mol

La2O3 + 3 Sb2O5 -> 2 LaSb3O9
Formation energies (kJ/mol): La2O3 -1792; Sb2O5 -1018; LaSb3O9 -2634.
ΔE = 2×(-2634) − 1×(-1792) − 3×(-1018) = -422 ± 40 kJ/mol

2 CuO + ZnO -> ZnCu2O3
Formation energies (kJ/mol): CuO -155.3; ZnO -352.3; ZnCu2O3 -637.0.
ΔE = 1×(-637.0) − 2×(-155.3) − 1×(-352.3) ≈ 26 ± 10 kJ/mol


Lowest-energy products of mixtures of solids, 0 K

Ta2O5 + Sb2O3 = 2 TaSbO4
Formation energies (eV): Ta2O5 -21.479; Sb2O3 -7.408; TaSbO4 -14.655.
ΔE = 2×(-14.655) − 1×(-21.479) − 1×(-7.408) ≈ -0.42 ± 0.2 eV

2 UTe3 + W = 2 UTe2 + WTe2
Formation energies (eV): UTe3 -3.3847; W 0.0000; UTe2 -3.2192; WTe2 -0.4668.
ΔE = 2×(-3.2192) + 1×(-0.4668) − 2×(-3.3847) − 1×(0.0000) ≈ -0.14 ± 0.3 eV

Tm2Te3 + 6 Li = 2 Tm + 3 Li2Te
Formation energies (eV): Tm2Te3 -8.108; Li 0.000; Tm 0.000; Li2Te -3.604.
ΔE = 2×(0.000) + 3×(-3.604) − 1×(-8.108) − 6×(0.000) ≈ -2.70 ± 0.4 eV

BBr3 + AuBr3: no products of lower energy found